Relaxed crystal structures (calculated, ±3 kJ/mol per atom)

### Ba7Ru4Cl2O15
Space group R-3m (No. 166), 84 atoms in the conventional cell
Cell: a = 5.768 Å, c = 51.448 Å
Ba ×6 at 0.6667 0.3333 0.0470
Ba ×6 at 0.0000 0.0000 0.0834
Ba ×6 at 0.0000 0.0000 0.2060
Ba ×3 at 0.0000 0.0000 0.0000
Ru ×6 at 0.3333 0.6667 0.0727
Ru ×6 at 0.3333 0.6667 0.3129
Cl ×6 at 0.6667 0.3333 0.1891
O ×18 at 0.4859 0.5141 0.2880
O ×18 at 0.0107 0.5054 0.0913
O ×9 at 0.1667 0.3333 0.3333
Volume 494.1 Å³ per formula unit, formation energy -6039 kJ/mol

### Ba10Ru3WCl4O18
Space group P3m1 (No. 156), 36 atoms in the conventional cell
Cell: a = 5.817 Å, c = 24.829 Å
Ba ×1 at 0.6667 0.3333 0.3288
Ba ×1 at 0.0000 0.0000 0.6713
Ba ×1 at 0.0000 0.0000 0.8290
Ba ×1 at 0.6667 0.3333 0.1687
Ba ×1 at 0.0000 0.0000 0.2432
Ba ×1 at 0.6667 0.3333 0.7503
Ba ×1 at 0.0000 0.0000 0.4191
Ba ×1 at 0.6667 0.3333 0.5835
Ba ×1 at 0.6667 0.3333 0.9178
Ba ×1 at 0.0000 0.0000 0.0825
Ru ×1 at 0.3333 0.6667 0.6938
Ru ×1 at 0.3333 0.6667 0.8062
Ru ×1 at 0.3333 0.6667 0.1967
W ×1 at 0.3333 0.6667 0.3050
Cl ×1 at 0.6667 0.3333 0.4527
Cl ×1 at 0.0000 0.0000 0.5439
Cl ×1 at 0.0000 0.0000 0.9544
Cl ×1 at 0.6667 0.3333 0.0451
O ×3 at 0.6492 0.8246 0.3432
O ×3 at 0.0129 0.5065 0.6553
O ×3 at 0.0123 0.5062 0.8440
O ×3 at 0.6560 0.8280 0.1573
O ×3 at 0.4895 0.9790 0.2529
O ×3 at 0.1818 0.3637 0.7497
Volume 727.5 Å³ per formula unit, formation energy -8724 kJ/mol


Mixtures of solids and their lowest-energy products at 0 K

4 RuCl3 + 3 W ⟶ 4 Ru + 3 WCl4   -3.86 ± 0.4 eV
HfBr4 + TiBr4: no products of lower energy found
ZrS2 + Bi: no products of lower energy found
Zr3N4 + DyN: no products of lower energy found
HfCl4 + HgCl2: no products of lower energy found
12 Re2O7 + 28 Cr ⟶ 3 Re + 14 Cr2O3 + 21 ReO2   -101.60 ± 0.8 eV
4 SnBr2 + 5 Nb ⟶ Nb3Br8 + 2 NbSn2   -3.21 ± 0.3 eV
2 SnS + Tl2S ⟶ Tl2Sn2S3   -0.01 ± 0.16 eV
HgTe + EuTe: no products of lower energy found
H2O + Tl: no products of lower energy found


Relaxed crystal structure (±5 kJ/mol per atom)

RuH24C7NS3Cl3O4
Space group P2_1/c (No. 14), 172 atoms in the conventional cell
Cell: a = 8.114 Å, b = 14.621 Å, c = 16.203 Å, β = 117.49 °
H ×4 at 0.8320 0.4552 0.0323
H ×4 at 0.6978 0.4208 0.0906
H ×4 at 0.8993 0.3578 0.1085
H ×4 at 0.5035 0.4544 0.8770
H ×4 at 0.3452 0.3608 0.8478
H ×4 at 0.4049 0.4240 0.9530
H ×4 at 0.5651 0.1200 0.7021
H ×4 at 0.7810 0.0683 0.7771
H ×4 at 0.5679 0.0134 0.7602
H ×4 at 0.3349 0.1874 0.7621
H ×4 at 0.3504 0.0723 0.8057
H ×4 at 0.3815 0.1686 0.8803
H ×4 at 0.0429 0.0787 0.9820
H ×4 at 0.1702 0.1443 0.9370
H ×4 at 0.2657 0.1249 0.0605
H ×4 at 0.2302 0.3222 0.9738
H ×4 at 0.1704 0.3786 0.0542
H ×4 at 0.3357 0.2847 0.0930
H ×4 at 0.7200 0.3703 0.6851
H ×4 at 0.7733 0.3310 0.6040
H ×4 at 0.6419 0.4422 0.5169
H ×4 at 0.0444 0.3921 0.7313
H ×4 at 0.9809 0.4552 0.6268
H ×4 at 0.9259 0.4990 0.7150
Ru ×4 at 0.7745 0.2780 0.8782
C ×4 at 0.9433 0.4383 0.6811
C ×4 at 0.7839 0.3985 0.0590
C ×4 at 0.4531 0.3993 0.9045
C ×4 at 0.6383 0.0779 0.7639
C ×4 at 0.3997 0.1424 0.8223
C ×4 at 0.1400 0.1347 0.9951
C ×4 at 0.2126 0.3141 0.0359
S ×4 at 0.6429 0.3239 0.9663
S ×4 at 0.6438 0.1391 0.8600
S ×4 at 0.0291 0.2347 0.0080
N ×4 at 0.7645 0.3896 0.6373
Cl ×4 at 0.9357 0.2351 0.7893
Cl ×4 at 0.8808 0.4332 0.8807
Cl ×4 at 0.5126 0.3250 0.7330
O ×4 at 0.6227 0.4454 0.5728
O ×4 at 0.5757 0.2524 0.0083
O ×4 at 0.7235 0.0740 0.9397
O ×4 at 0.0069 0.2208 0.0928
Volume 426.3 Å³ per formula unit, formation energy -1616 kJ/mol


RuCl3 polymorphs (±0.6 kcal/mol)

A) Pmmn, 89.7 Å³ per formula unit, relative energy 0.0 kcal/mol; a = 5.608 Å, b = 10.523 Å, c = 6.081 Å; origin choice 2
   Ru (0.018, 0.250, 0.245): 6 Cl at 2.33–2.37 Å, 1 Ru at 2.60 Å
   Cl (0.750, 0.750, 0.073): 2 Ru at 2.33 Å
   Cl (0.250, 0.599, 0.906): 2 Ru at 2.37 Å
   Cl (0.750, 0.250, 0.546): 2 Ru at 2.37 Å
   Cl (0.250, 0.409, 0.403): 2 Ru at 2.33 Å

B) P3_112, 86.5 Å³ per formula unit, relative energy 1.6 kcal/mol; a = 5.931 Å, c = 17.041 Å
   Ru (0.557, 0.113, 0.167): 6 Cl at 2.35 Å
   Ru (0.223, 0.445, 0.167): 6 Cl at 2.35 Å
   Cl (0.544, 0.765, 0.756): 2 Ru at 2.35 Å
   Cl (0.889, 0.764, 0.912): 2 Ru at 2.36 Å
   Cl (0.544, 0.110, 0.912): 2 Ru at 2.35 Å

C) C2/m, 86.4 Å³ per formula unit, relative energy 1.6 kcal/mol; a = 5.944 Å, b = 10.236 Å, c = 5.997 Å, β = 108.8 °
   Ru (0.500, 0.834, 0.500): 6 Cl at 2.35 Å
   Cl (0.752, 0.173, 0.267): 2 Ru at 2.35 Å
   Cl (0.732, 0.000, 0.739): 2 Ru at 2.36 Å


Mixtures of solids and their lowest-energy products at 0 K

2 RuCl3 + 3 Ni ⟶ 2 Ru + 3 NiCl2   -101 ± 5 kcal/mol
DyBr3 + CoBr2: no products of lower energy found


4 RuCl3 + 3 Sn → 4 Ru + 3 SnCl4   -615 ± 40 kJ/mol
Rh2S3 + 4 Ga → 2 RhGa + Ga2S3   -441 ± 30 kJ/mol


Relaxed crystal structures (±1.2 kcal/mol per atom)

### RuHN2Cl4
Space group P1 (No. 1), 16 atoms in the conventional cell
Cell: a = 6.480 Å, b = 6.489 Å, c = 8.375 Å, α = 95.52 °, β = 101.81 °, γ = 92.14 °
H ×1 at 0.3574 0.0396 0.8568; neighbours 1 Cl at 1.36 Å
H ×1 at 0.6683 0.7337 0.4989; neighbours 1 Cl at 1.36 Å
Ru ×1 at 0.7423 0.1131 0.7287; neighbours 1 N at 1.60 Å, 5 Cl at 2.28–2.75 Å
Ru ×1 at 0.2883 0.9444 0.2299; neighbours 1 N at 1.59 Å, 4 Cl at 2.29–2.33 Å
N ×1 at 0.8608 0.3959 0.1837; neighbours 1 N at 1.10 Å
N ×1 at 0.8309 0.5576 0.2189; neighbours 1 N at 1.10 Å
N ×1 at 0.0809 0.0028 0.2927; neighbours 1 Ru at 1.59 Å
N ×1 at 0.8438 0.0590 0.9089; neighbours 1 Ru at 1.60 Å
Cl ×1 at 0.5940 0.4183 0.7804; neighbours 1 Ru at 2.28 Å
Cl ×1 at 0.1777 0.7127 0.0016; neighbours 1 Ru at 2.29 Å
Cl ×1 at 0.3956 0.6574 0.3659; neighbours 1 Ru at 2.33 Å
Cl ×1 at 0.0124 0.2971 0.6618; neighbours 1 Ru at 2.28 Å
Cl ×1 at 0.3214 0.1901 0.0509; neighbours 1 Ru at 2.32 Å
Cl ×1 at 0.4040 0.9313 0.7222; neighbours 1 H at 1.36 Å, 1 Ru at 2.44 Å
Cl ×1 at 0.8591 0.8007 0.5935; neighbours 1 H at 1.36 Å, 1 Ru at 2.45 Å
Cl ×1 at 0.5631 0.1462 0.4052; neighbours 2 Ru at 2.33–2.75 Å
Volume 171.3 Å³ per formula unit, formation energy -41 kcal/mol

### K2Na3InO4
Space group Pnnm (No. 58), 40 atoms in the conventional cell
Cell: a = 9.183 Å, b = 9.476 Å, c = 7.506 Å
K ×4 at 0.2338 0.7642 0.0000; neighbours 6 O at 2.78–3.11 Å
K ×4 at 0.0000 0.0000 0.7446; neighbours 6 O at 2.77–2.92 Å
Na ×8 at 0.4823 0.8496 0.7510; neighbours 4 O at 2.28–2.37 Å
Na ×4 at 0.2377 0.4259 0.0000; neighbours 4 O at 2.22–2.47 Å
In ×4 at 0.7727 0.3711 0.5000; neighbours 4 O at 2.06–2.10 Å
O ×4 at 0.5687 0.2772 0.5000; neighbours 1 In at 2.07 Å, 3 Na at 2.28–2.47 Å, 3 K at 2.78–2.92 Å
O ×8 at 0.3001 0.0166 0.7680; neighbours 1 In at 2.06 Å, 3 Na at 2.22–2.37 Å, 3 K at 2.77–3.11 Å
O ×4 at 0.4420 0.2780 0.0000; neighbours 1 In at 2.10 Å, 3 Na at 2.33 Å, 3 K at 2.84–3.00 Å
Volume 163.3 Å³ per formula unit, formation energy -373 kcal/mol

### HoNi4As2
Space group P4_2/mnm (No. 136), 14 atoms in the conventional cell
Cell: a = 7.203 Å, c = 3.733 Å
Ho ×2 at 0.0000 0.0000 0.0000; neighbours 6 As at 2.87–2.90 Å, 12 Ni at 3.17 Å, 2 Ho at 3.73 Å
Ni ×8 at 0.0879 0.6550 0.5000; neighbours 3 As at 2.38 Å, 6 Ni at 2.57–2.62 Å, 3 Ho at 3.17 Å
As ×4 at 0.2179 0.2179 0.5000; neighbours 6 Ni at 2.38 Å, 3 Ho at 2.87–2.90 Å
Volume 96.8 Å³ per formula unit, formation energy -117 kcal/mol

### Ba2FeSbS5
Space group Pnma (No. 62), 36 atoms in the conventional cell
Cell: a = 12.052 Å, b = 8.806 Å, c = 8.867 Å
Ba ×8 at 0.8226 0.0073 0.6225; neighbours 8 S at 3.22–3.32 Å
Fe ×4 at 0.5942 0.2500 0.8305; neighbours 4 S at 2.20–2.29 Å
Sb ×4 at 0.5225 0.2500 0.4808; neighbours 3 S at 2.43–2.52 Å
S ×8 at 0.5538 0.0481 0.6773; neighbours 1 Fe at 2.29 Å, 1 Sb at 2.52 Å, 2 Ba at 3.30–3.32 Å
S ×4 at 0.7116 0.2500 0.3843; neighbours 1 Sb at 2.43 Å, 4 Ba at 3.27–3.29 Å
S ×4 at 0.7750 0.2500 0.8868; neighbours 1 Fe at 2.24 Å, 4 Ba at 3.22–3.30 Å
S ×4 at 0.9925 0.2500 0.4629; neighbours 1 Fe at 2.20 Å, 4 Ba at 3.27 Å
Volume 235.3 Å³ per formula unit, formation energy -290 kcal/mol

### Gd2Ir3Ga9
Space group Cmcm (No. 63), 56 atoms in the conventional cell
Cell: a = 12.962 Å, b = 7.529 Å, c = 9.445 Å
Gd ×8 at 0.1640 0.1663 0.2500; neighbours 11 Ga at 3.00–3.12 Å, 6 Ir at 3.41–3.45 Å, 3 Gd at 4.25–4.38 Å
Ga ×4 at 0.0000 0.8713 0.2500; neighbours 2 Ir at 2.55 Å, 6 Ga at 2.72 Å, 2 Gd at 3.07 Å
Ga ×16 at 0.8330 0.8322 0.4224; neighbours 3 Ir at 2.55–2.61 Å, 5 Ga at 2.72–2.92 Å, 3 Gd at 3.00–3.09 Å
Ga ×8 at 0.0000 0.6668 0.9375; neighbours 3 Ir at 2.58–2.62 Å, 5 Ga at 2.77–2.83 Å, 2 Gd at 3.04 Å
Ga ×8 at 0.8961 0.5575 0.2500; neighbours 2 Ir at 2.55 Å, 6 Ga at 2.69–2.79 Å, 2 Gd at 3.05–3.12 Å
Ir ×8 at 0.1714 0.5000 0.5000; neighbours 8 Ga at 2.55–2.62 Å, 4 Gd at 3.42–3.45 Å
Ir ×4 at 0.0000 0.0000 0.5000; neighbours 8 Ga at 2.55–2.61 Å, 4 Gd at 3.41 Å
Volume 230.4 Å³ per formula unit, formation energy -249 kcal/mol

### Rb3K
Space group P6_3/mmc (No. 194), 8 atoms in the conventional cell
Cell: a = 9.761 Å, c = 7.984 Å
K ×2 at 0.3333 0.6667 0.7500; neighbours 12 Rb at 4.87 Å
Rb ×6 at 0.1688 0.3376 0.2500; neighbours 8 Rb at 4.82–4.94 Å, 4 K at 4.87 Å
Volume 329.5 Å³ per formula unit, formation energy 0 kcal/mol


Mixtures of solids and their lowest-energy products at 0 K

RuCl3 + AsCl3: no products of lower energy found
Dy2Se3 + CeSe2: no products of lower energy found